# Crystal structures of AgFe2S3 (computed, ±4 kJ/mol)

A) Cmce, 121.8 Å³ per formula unit, energy above the lowest 0.1 kJ/mol; a = 11.612 Å, b = 6.590 Å, c = 12.733 Å
   Fe (0.336, 0.172, 0.437): 4 S at 2.26–2.29 Å
   Ag (0.000, 0.161, 0.297): 4 S at 2.49–2.62 Å
   S (0.500, 0.820, 0.119): 2 Fe at 2.26 Å, 2 Ag at 2.49 Å
   S (0.177, 0.343, 0.384): 3 Fe at 2.27–2.29 Å, 1 Ag at 2.62 Å
B) P2_1/c, 124.1 Å³ per formula unit, energy above the lowest 0.0 kJ/mol; a = 6.672 Å, b = 6.459 Å, c = 13.292 Å, β = 119.9 °
   Fe (0.171, 0.124, 0.001): 4 S at 2.25–2.29 Å
   Fe (0.839, 0.128, 0.173): 4 S at 2.25–2.30 Å
   Ag (0.504, 0.115, 0.339): 4 S at 2.49–2.54 Å
   S (0.502, 0.230, 0.157): 2 Fe at 2.25 Å, 2 Ag at 2.49–2.53 Å
   S (0.857, 0.230, 0.013): 3 Fe at 2.28–2.29 Å, 1 Ag at 2.54 Å
   S (0.148, 0.273, 0.332): 3 Fe at 2.28–2.30 Å, 1 Ag at 2.54 Å


# Crystal structures of AgMgFeO2 (±7 meV/atom)

A) R3m, 66.4 Å³ per formula unit, relative energy 0 meV/atom; a = 3.145 Å, c = 23.240 Å
   Mg (0.333, 0.667, 0.892): 4 O at 1.89–2.04 Å
   Fe (0.000, 0.000, 0.014): 3 O at 1.98 Å
   Ag (0.667, 0.333, 0.107): 1 O at 2.24 Å
   O (0.333, 0.667, 0.980): 3 Fe at 1.98 Å, 1 Mg at 2.04 Å
   O (0.000, 0.000, 0.870): 3 Mg at 1.89 Å, 1 Ag at 2.24 Å
B) R3m, 63.1 Å³ per formula unit, relative energy 138 meV/atom; a = 3.036 Å, c = 23.727 Å
   Mg (0.667, 0.333, 0.078): 3 O at 2.03 Å
   Fe (0.333, 0.667, 0.184): 6 O at 1.93–2.31 Å
   Ag (0.667, 0.333, 0.316): 1 O at 2.32 Å
   O (0.667, 0.333, 0.218): 3 Fe at 1.93 Å, 1 Ag at 2.32 Å
   O (0.000, 0.000, 0.121): 3 Mg at 2.03 Å, 3 Fe at 2.31 Å


# Crystal structures of AgFeS2

A) R3m, 66.4 Å³ per formula unit, relative energy 81 meV/atom; a = 3.378 Å, c = 20.168 Å
   Fe (0.667, 0.333, 0.333): 6 S at 2.28–2.33 Å
   Ag (0.667, 0.333, 0.178): 4 S at 2.41–2.69 Å
   S (0.667, 0.333, 0.059): 3 Fe at 2.28 Å, 1 Ag at 2.41 Å
   S (0.000, 0.000, 0.270): 3 Fe at 2.33 Å, 3 Ag at 2.69 Å

B) I-42d, 82.9 Å³ per formula unit, relative energy 0 meV/atom; a = 5.642 Å, c = 10.419 Å
   Fe (0.000, 0.500, 0.750): 4 S at 2.25 Å
   Ag (0.500, 0.500, 0.500): 4 S at 2.53 Å
   S (0.250, 0.209, 0.375): 2 Fe at 2.25 Å, 2 Ag at 2.53 Å